Crystal structures (calculated, ±0.03 eV/atom)

### MgVSb4O12
Space group P1 (No. 1), 18 atoms in the conventional cell
Cell: a = 5.140 Å, b = 5.571 Å, c = 7.524 Å, α = 94.31 °, β = 90.65 °, γ = 90.65 °
Mg ×1 at 0.4938 0.8690 0.2862; neighbours 6 O at 1.96–2.56 Å
V ×1 at 0.0085 0.5977 0.7186; neighbours 6 O at 1.91–2.16 Å
Sb ×1 at 0.9990 0.9921 0.0206; neighbours 6 O at 1.92–2.19 Å
Sb ×1 at 0.4966 0.4522 0.5065; neighbours 6 O at 1.97–2.06 Å
Sb ×1 at 0.9914 0.9944 0.5154; neighbours 6 O at 1.97–2.08 Å
Sb ×1 at 0.5104 0.4535 0.0084; neighbours 6 O at 1.94–2.06 Å
O ×1 at 0.2812 0.7533 0.5743; neighbours 1 V at 2.01 Å, 2 Sb at 2.06–2.08 Å, 1 Mg at 2.56 Å
O ×1 at 0.1359 0.9842 0.2700; neighbours 1 Mg at 1.96 Å, 2 Sb at 2.00 Å
O ×1 at 0.3165 0.1561 0.9576; neighbours 2 Sb at 1.94 Å
O ×1 at 0.1742 0.2972 0.5925; neighbours 2 Sb at 1.97–2.00 Å, 1 V at 2.06 Å
O ×1 at 0.8108 0.2802 0.0849; neighbours 2 Sb at 1.92–1.94 Å
O ×1 at 0.3932 0.5122 0.2606; neighbours 2 Sb at 1.97–2.00 Å, 1 Mg at 2.04 Å
O ×1 at 0.6563 0.4494 0.7579; neighbours 1 V at 2.02 Å, 2 Sb at 2.03–2.05 Å
O ×1 at 0.1945 0.6541 0.9396; neighbours 1 V at 1.91 Å, 2 Sb at 2.06–2.19 Å
O ×1 at 0.8031 0.6645 0.4758; neighbours 2 Sb at 1.99–2.07 Å, 1 V at 2.16 Å, 1 Mg at 2.47 Å
O ×1 at 0.6996 0.7752 0.0756; neighbours 1 Mg at 1.96 Å, 2 Sb at 2.01–2.06 Å
O ×1 at 0.8886 0.9387 0.7680; neighbours 2 Sb at 1.98–2.02 Å, 1 V at 2.01 Å
O ×1 at 0.6582 0.1361 0.4411; neighbours 2 Sb at 1.99 Å, 1 Mg at 1.99 Å
Volume 214.8 Å³ per formula unit, formation energy -1.755 eV/atom

### Mg2WSbO6
Space group P1 (No. 1), 10 atoms in the conventional cell
Cell: a = 5.001 Å, b = 5.294 Å, c = 5.343 Å, α = 103.14 °, β = 104.40 °, γ = 93.76 °
Mg ×1 at 0.3152 0.0604 0.5606; neighbours 6 O at 2.01–2.18 Å
Mg ×1 at 0.3841 0.6212 0.8759; neighbours 5 O at 2.00–2.08 Å
Sb ×1 at 0.7509 0.5160 0.3949; neighbours 3 O at 1.91–1.98 Å
W ×1 at 0.9972 0.0362 0.9795; neighbours 5 O at 1.81–2.13 Å
O ×1 at 0.0675 0.7642 0.6500; neighbours 1 Sb at 1.98 Å, 2 Mg at 2.04–2.15 Å, 1 W at 2.13 Å
O ×1 at 0.9761 0.2273 0.3356; neighbours 1 Sb at 1.97 Å, 1 W at 1.97 Å, 1 Mg at 2.18 Å
O ×1 at 0.2479 0.8535 0.1769; neighbours 1 W at 1.89 Å, 2 Mg at 2.03–2.08 Å
O ×1 at 0.6266 0.9189 0.8306; neighbours 1 W at 1.83 Å, 2 Mg at 2.02–2.14 Å
O ×1 at 0.5803 0.3875 0.6319; neighbours 1 Sb at 1.91 Å, 2 Mg at 2.01–2.06 Å
O ×1 at 0.2085 0.2783 0.8961; neighbours 1 W at 1.81 Å, 2 Mg at 2.00–2.11 Å
Volume 132.3 Å³ per formula unit, formation energy -2.288 eV/atom

### Mg2WSbO6
Space group P2_1 (No. 4), 20 atoms in the conventional cell
Cell: a = 5.281 Å, b = 7.523 Å, c = 5.628 Å, β = 90.91 °
Mg ×2 at 0.5051 0.7097 0.4912; neighbours 6 O at 2.04–2.25 Å
Mg ×2 at 0.9894 0.7069 0.9838; neighbours 6 O at 2.01–2.19 Å
Sb ×2 at 0.0059 0.4563 0.5088; neighbours 4 O at 2.01–2.45 Å
W ×2 at 0.4983 0.4999 0.0364; neighbours 6 O at 1.81–2.21 Å
O ×2 at 0.6280 0.4549 0.3918; neighbours 2 Mg at 2.08–2.10 Å, 1 Sb at 2.09 Å, 1 W at 2.13 Å
O ×2 at 0.8011 0.1047 0.7325; neighbours 1 Sb at 2.04 Å, 2 Mg at 2.08–2.18 Å, 1 W at 2.21 Å
O ×2 at 0.8266 0.4465 0.9735; neighbours 1 W at 1.82 Å, 2 Mg at 2.06–2.14 Å
O ×2 at 0.1505 0.2420 0.3471; neighbours 2 Sb at 2.01–2.45 Å, 2 Mg at 2.01–2.04 Å
O ×2 at 0.6743 0.1131 0.2002; neighbours 1 W at 1.81 Å, 2 Mg at 2.12–2.19 Å
O ×2 at 0.6279 0.7660 0.1180; neighbours 2 W at 2.07–2.16 Å, 2 Mg at 2.11–2.25 Å
Volume 111.8 Å³ per formula unit, formation energy -2.223 eV/atom

### Mg2WSbO6
Space group Pc (No. 7), 20 atoms in the conventional cell
Cell: a = 5.236 Å, b = 5.598 Å, c = 9.273 Å, β = 124.05 °
Mg ×2 at 0.2935 0.7742 0.2981; neighbours 6 O at 2.07–2.21 Å
Mg ×2 at 0.7943 0.2543 0.2927; neighbours 6 O at 2.04–2.23 Å
Sb ×2 at 0.5556 0.7503 0.0514; neighbours 3 O at 2.00–2.06 Å
W ×2 at 0.0031 0.7104 0.5108; neighbours 6 O at 1.85–2.18 Å
O ×2 at 0.6977 0.9361 0.3595; neighbours 1 W at 1.90 Å, 2 Mg at 2.04–2.07 Å
O ×2 at 0.1824 0.6450 0.0561; neighbours 1 Sb at 2.06 Å, 2 Mg at 2.11–2.20 Å, 1 W at 2.14 Å
O ×2 at 0.3845 0.7815 0.5535; neighbours 1 W at 1.85 Å, 2 Mg at 2.06–2.14 Å
O ×2 at 0.6125 0.5086 0.9089; neighbours 1 Sb at 2.03 Å, 1 W at 2.10 Å, 2 Mg at 2.10–2.23 Å
O ×2 at 0.0650 0.1261 0.2069; neighbours 1 W at 1.89 Å, 2 Mg at 2.10–2.21 Å
O ×2 at 0.9114 0.5929 0.2620; neighbours 1 Sb at 2.00 Å, 2 Mg at 2.06–2.10 Å, 1 W at 2.18 Å
Volume 112.6 Å³ per formula unit, formation energy -2.265 eV/atom